## Crystal structures (computed, ±1.2 kcal/mol per atom)

### CPF3
Space group P2_1/c (No. 14), 100 atoms in the conventional cell
Cell: a = 9.728 Å, b = 9.660 Å, c = 17.082 Å, β = 111.48 °
P ×4; neighbours 1 C at 1.90 Å, 2 P at 2.22 Å
P ×4; neighbours 1 C at 1.89 Å, 2 P at 2.20 Å
P ×4; neighbours 1 C at 1.90 Å, 2 P at 2.20–2.22 Å
P ×4; neighbours 1 C at 1.90 Å, 2 P at 2.20 Å
P ×4; neighbours 1 C at 1.89 Å, 2 P at 2.21 Å
C ×4; neighbours 3 F at 1.33 Å, 1 P at 1.90 Å
C ×4; neighbours 3 F at 1.33 Å, 1 P at 1.89 Å
C ×4; neighbours 3 F at 1.34 Å, 1 P at 1.90 Å
C ×4; neighbours 3 F at 1.33 Å, 1 P at 1.90 Å
C ×4; neighbours 3 F at 1.33 Å, 1 P at 1.89 Å
F ×4; neighbours 1 C at 1.33 Å
F ×4; neighbours 1 C at 1.33 Å
F ×4; neighbours 1 C at 1.34 Å
F ×4; neighbours 1 C at 1.34 Å
F ×4; neighbours 1 C at 1.33 Å
F ×4; neighbours 1 C at 1.33 Å
F ×4; neighbours 1 C at 1.34 Å
F ×4; neighbours 1 C at 1.34 Å
F ×4; neighbours 1 C at 1.34 Å
F ×4; neighbours 1 C at 1.33 Å
F ×4; neighbours 1 C at 1.34 Å
F ×4; neighbours 1 C at 1.34 Å
F ×4; neighbours 1 C at 1.34 Å
F ×4; neighbours 1 C at 1.34 Å
F ×4; neighbours 1 C at 1.34 Å
Volume 74.7 Å³ per formula unit, formation energy -153 kcal/mol

### MgI2O6
Space group P2_1/c (No. 14), 36 atoms in the conventional cell
Cell: a = 6.613 Å, b = 10.677 Å, c = 8.573 Å, β = 117.90 °
Mg ×4; neighbours 5 O at 1.99–2.09 Å
I ×4; neighbours 3 O at 1.78–1.83 Å
I ×4; neighbours 3 O at 1.81 Å
O ×4; neighbours 1 I at 1.83 Å, 2 Mg at 2.03–2.09 Å
O ×4; neighbours 1 I at 1.81 Å
O ×4; neighbours 1 I at 1.78 Å, 1 Mg at 1.99 Å
O ×4; neighbours 1 I at 1.79 Å
O ×4; neighbours 1 I at 1.81 Å, 1 Mg at 2.05 Å
O ×4; neighbours 1 I at 1.82 Å, 1 Mg at 2.03 Å
Volume 133.7 Å³ per formula unit, formation energy -207 kcal/mol

### NaMg14HfO15
Space group Pmm2 (No. 25), 31 atoms in the conventional cell
Cell: a = 4.261 Å, b = 8.528 Å, c = 8.477 Å
Na ×1; neighbours 5 O at 2.13–2.26 Å
Hf ×1; neighbours 6 O at 2.13–2.14 Å
Mg ×1; neighbours 6 O at 2.01–2.13 Å
Mg ×1; neighbours 5 O at 2.01–2.13 Å
Mg ×2; neighbours 6 O at 2.09–2.17 Å
Mg ×2; neighbours 6 O at 2.04–2.22 Å
Mg ×1; neighbours 4 O at 2.07–2.17 Å
Mg ×1; neighbours 6 O at 2.03–2.21 Å
Mg ×1; neighbours 6 O at 2.08–2.16 Å
Mg ×1; neighbours 6 O at 2.03–2.20 Å
Mg ×2; neighbours 5 O at 2.05–2.21 Å
Mg ×2; neighbours 6 O at 2.05–2.22 Å
O ×1; neighbours 5 Mg at 2.11–2.17 Å, 1 Hf at 2.14 Å
O ×1; neighbours 5 Mg at 2.01–2.14 Å, 1 Na at 2.25 Å
O ×1; neighbours 5 Mg at 2.09–2.22 Å, 1 Hf at 2.13 Å
O ×2; neighbours 6 Mg at 2.09–2.17 Å
O ×2; neighbours 6 Mg at 2.11–2.14 Å
O ×1; neighbours 4 Mg at 2.07–2.09 Å, 2 Na at 2.13 Å
O ×1; neighbours 6 Mg at 2.03–2.17 Å
O ×1; neighbours 6 Mg at 2.04–2.17 Å
O ×1; neighbours 2 Hf at 2.13 Å, 4 Mg at 2.20–2.22 Å
O ×2; neighbours 5 Mg at 2.01–2.14 Å, 1 Na at 2.26 Å
O ×2; neighbours 5 Mg at 2.12–2.21 Å, 1 Hf at 2.14 Å
Volume 308.1 Å³ per formula unit, formation energy -2030 kcal/mol

### Li2H10C8O7F18
Space group P2_1/c (No. 14), 180 atoms in the conventional cell
Cell: a = 7.222 Å, b = 22.666 Å, c = 11.834 Å, β = 92.52 °
Li ×4; neighbours 4 O at 1.89–2.03 Å
Li ×4; neighbours 4 O at 1.89–2.05 Å
H ×4; neighbours 1 O at 0.98 Å
H ×4; neighbours 1 O at 0.98 Å
H ×4; neighbours 1 O at 0.96 Å
H ×4; neighbours 1 O at 0.96 Å
H ×4; neighbours 1 O at 1.00 Å
H ×4; neighbours 1 O at 0.99 Å
H ×4; neighbours 1 O at 0.96 Å
H ×4; neighbours 1 O at 0.96 Å
H ×4; neighbours 1 O at 0.98 Å
H ×4; neighbours 1 O at 0.98 Å
C ×4; neighbours 1 O at 1.35 Å, 3 C at 1.56 Å
C ×4; neighbours 3 F at 1.33 Å, 1 C at 1.56 Å
C ×4; neighbours 3 F at 1.33 Å, 1 C at 1.56 Å
C ×4; neighbours 3 F at 1.33 Å, 1 C at 1.56 Å
C ×4; neighbours 1 O at 1.35 Å, 3 C at 1.56 Å
C ×4; neighbours 3 F at 1.33 Å, 1 C at 1.56 Å
C ×4; neighbours 3 F at 1.33 Å, 1 C at 1.56 Å
C ×4; neighbours 3 F at 1.33–1.35 Å, 1 C at 1.56 Å
O ×4; neighbours 1 C at 1.35 Å, 1 Li at 1.91 Å
O ×4; neighbours 1 C at 1.35 Å, 1 Li at 1.90 Å
O ×4; neighbours 2 H at 0.96–1.00 Å, 1 Li at 1.95 Å
O ×4; neighbours 2 H at 0.96–0.98 Å, 1 Li at 1.89 Å
O ×4; neighbours 2 H at 0.96–0.98 Å, 1 Li at 1.89 Å
O ×4; neighbours 2 H at 0.96–0.99 Å, 1 Li at 1.94 Å
O ×4; neighbours 2 H at 0.98 Å, 2 Li at 2.03–2.05 Å
F ×4; neighbours 1 C at 1.34 Å
F ×4; neighbours 1 C at 1.33 Å
F ×4; neighbours 1 C at 1.33 Å
F ×4; neighbours 1 C at 1.33 Å
F ×4; neighbours 1 C at 1.33 Å
F ×4; neighbours 1 C at 1.34 Å
F ×4; neighbours 1 C at 1.33 Å
F ×4; neighbours 1 C at 1.33 Å
F ×4; neighbours 1 C at 1.33 Å
F ×4; neighbours 1 C at 1.33 Å
F ×4; neighbours 1 C at 1.34 Å
F ×4; neighbours 1 C at 1.33 Å
F ×4; neighbours 1 C at 1.33 Å
F ×4; neighbours 1 C at 1.33 Å
F ×4; neighbours 1 C at 1.33 Å
F ×4; neighbours 1 C at 1.33 Å
F ×4; neighbours 1 C at 1.33 Å
F ×4; neighbours 1 C at 1.35 Å
Volume 483.8 Å³ per formula unit, formation energy -1579 kcal/mol

### HoWC2
Space group Pnma (No. 62), 16 atoms in the conventional cell
Cell: a = 5.663 Å, b = 3.325 Å, c = 10.755 Å
Ho ×4; neighbours 7 C at 2.43–2.55 Å, 7 W at 3.19–3.35 Å, 6 Ho at 3.33–3.73 Å
W ×4; neighbours 5 C at 2.01–2.27 Å, 4 W at 3.09–3.33 Å, 7 Ho at 3.19–3.35 Å
C ×4; neighbours 2 W at 2.01–2.12 Å, 4 Ho at 2.47–2.52 Å
C ×4; neighbours 3 W at 2.10–2.27 Å, 3 Ho at 2.43–2.55 Å
Volume 50.6 Å³ per formula unit, formation energy -37 kcal/mol

### NbCl4F
Space group P-1 (No. 2), 24 atoms in the conventional cell
Cell: a = 8.019 Å, b = 8.930 Å, c = 9.714 Å, α = 77.02 °, β = 67.97 °, γ = 69.72 °
Nb ×2; neighbours 2 F at 2.07 Å, 4 Cl at 2.25–2.30 Å
Nb ×2; neighbours 2 F at 2.08 Å, 4 Cl at 2.24–2.30 Å
Cl ×2; neighbours 1 Nb at 2.25 Å
Cl ×2; neighbours 1 Nb at 2.24 Å
Cl ×2; neighbours 1 Nb at 2.25 Å
Cl ×2; neighbours 1 Nb at 2.25 Å
Cl ×2; neighbours 1 Nb at 2.30 Å
Cl ×2; neighbours 1 Nb at 2.29 Å
Cl ×2; neighbours 1 Nb at 2.30 Å
Cl ×2; neighbours 1 Nb at 2.30 Å
F ×2; neighbours 2 Nb at 2.07 Å
F ×2; neighbours 2 Nb at 2.08 Å
Volume 150.3 Å³ per formula unit, formation energy -243 kcal/mol